Crystal structures (calculated, ±0.05 eV/atom)

Mn3Ga
Space group Fm-3m (No. 225), 16 atoms in the conventional cell
Cell: a = 5.885 Å
Mn ×8 at 0.2500 0.2500 0.2500; neighbours 10 Mn at 2.55–2.94 Å, 4 Ga at 2.55 Å
Mn ×4 at 0.5000 0.5000 0.0000; neighbours 8 Mn at 2.55 Å, 6 Ga at 2.94 Å
Ga ×4 at 0.5000 0.0000 0.0000; neighbours 14 Mn at 2.55–2.94 Å
Volume 50.9 Å³ per formula unit, formation energy -0.084 eV/atom

Mn3Ga
Space group I4/mmm (No. 139), 8 atoms in the conventional cell
Cell: a = 3.827 Å, c = 7.063 Å
Mn ×4 at 0.5000 0.0000 0.7500; neighbours 4 Ga at 2.60 Å, 10 Mn at 2.60–3.53 Å
Mn ×2 at 0.0000 0.0000 0.5000; neighbours 8 Mn at 2.60 Å, 4 Ga at 2.71 Å
Ga ×2 at 0.5000 0.5000 0.5000; neighbours 12 Mn at 2.60–2.71 Å
Volume 51.7 Å³ per formula unit, formation energy -0.102 eV/atom

MnGa4
Space group Im-3m (No. 229), 10 atoms in the conventional cell
Cell: a = 5.563 Å
Mn ×2 at 0.0000 0.0000 0.0000; neighbours 8 Ga at 2.41 Å
Ga ×8 at 0.2500 0.2500 0.7500; neighbours 2 Mn at 2.41 Å, 6 Ga at 2.78 Å
Volume 86.1 Å³ per formula unit, formation energy -0.171 eV/atom

MnGa
Space group P4/mmm (No. 123), 2 atoms in the conventional cell
Cell: a = 2.707 Å, c = 3.716 Å
Mn ×1 at 0.0000 0.0000 0.5000; neighbours 8 Ga at 2.67 Å, 6 Mn at 2.71–3.72 Å
Ga ×1 at 0.5000 0.5000 0.0000; neighbours 8 Mn at 2.67 Å, 4 Ga at 2.71 Å
Volume 27.2 Å³ per formula unit, formation energy -0.202 eV/atom

Mn2Ga5
Space group P4/mbm (No. 127), 14 atoms in the conventional cell
Cell: a = 8.802 Å, c = 2.691 Å
Mn ×4 at 0.6785 0.1785 0.5000; neighbours 10 Ga at 2.60–2.72 Å, 2 Mn at 2.69 Å
Ga ×2 at 0.5000 0.0000 0.0000; neighbours 4 Mn at 2.60 Å, 6 Ga at 2.65–2.69 Å
Ga ×8 at 0.5640 0.7056 0.0000; neighbours 4 Mn at 2.65–2.72 Å, 6 Ga at 2.65–2.87 Å
Volume 104.2 Å³ per formula unit, formation energy -0.162 eV/atom

Mn3Ga
Space group R-3m (No. 166), 12 atoms in the conventional cell
Cell: a = 2.741 Å, c = 25.721 Å
Mn ×6 at 0.0000 0.0000 0.2492; neighbours 9 Mn at 2.65–2.74 Å, 3 Ga at 2.68 Å
Mn ×3 at 0.3333 0.6667 0.1667; neighbours 12 Mn at 2.65–2.74 Å
Ga ×3 at 0.0000 0.0000 0.0000; neighbours 6 Mn at 2.68 Å, 6 Ga at 2.74 Å
Volume 55.8 Å³ per formula unit, formation energy 0.026 eV/atom


Crystal structure

### MnGa
Space group R-3m (No. 166), 78 atoms in the conventional cell
Cell: a = 12.651 Å, c = 7.955 Å
Mn ×18 at 0.7856 0.5712 0.4013; neighbours 7 Ga at 2.57–2.83 Å, 6 Mn at 2.72–3.29 Å
Mn ×18 at 0.0740 0.9260 0.7464; neighbours 7 Mn at 2.54–3.29 Å, 6 Ga at 2.59–2.73 Å
Mn ×3 at 0.0000 0.0000 0.5000; neighbours 6 Mn at 2.54 Å, 6 Ga at 2.61 Å
Ga ×18 at 0.1160 0.8840 0.4232; neighbours 6 Mn at 2.57–2.83 Å, 5 Ga at 2.64–2.96 Å
Ga ×18 at 0.6199 0.0000 0.5000; neighbours 6 Mn at 2.58–2.63 Å, 5 Ga at 2.84–3.03 Å
Ga ×3 at 0.0000 0.0000 0.0000; neighbours 12 Mn at 2.59–2.66 Å
Volume 28.3 Å³ per formula unit, formation energy −0.164 eV/atom